Relaxed crystal structures (computed, ±0.05 eV per atom)

### Zr5Sn3P
Space group P6_3/mcm (No. 193), 18 atoms in the conventional cell
Cell: a = 8.519 Å, c = 5.906 Å
Zr ×4 at 0.3333 0.6667 0.5000; neighbours 8 Zr at 2.95–3.57 Å, 6 Sn at 2.99 Å
Zr ×6 at 0.7488 0.0000 0.2500; neighbours 2 P at 2.60 Å, 5 Sn at 2.98–3.21 Å, 10 Zr at 3.57–3.71 Å
Sn ×6 at 0.3991 0.0000 0.2500; neighbours 9 Zr at 2.98–3.21 Å, 2 Sn at 3.42 Å
P ×2 at 0.0000 0.0000 0.5000; neighbours 6 Zr at 2.60 Å
Volume 185.6 Å³ per formula unit, formation energy −8.77 eV per formula unit
Same arrangement of atoms: Zr5Sn3As, V5BGe3, Zr5BSn3

### Sr3P2
Space group I-42d (No. 122), 80 atoms in the conventional cell
Cell: a = 9.277 Å, c = 27.699 Å
Sr ×16 at 0.4319 0.3083 0.3900; neighbours 5 P at 2.97–3.38 Å, 11 Sr at 3.48–4.64 Å
Sr ×16 at 0.1898 0.9393 0.4351; neighbours 6 P at 3.00–3.72 Å, 11 Sr at 3.51–4.45 Å
Sr ×16 at 0.9187 0.8369 0.2312; neighbours 5 P at 3.02–3.38 Å, 11 Sr at 3.38–4.66 Å
P ×8 at 0.5000 0.0000 0.4130; neighbours 8 Sr at 3.00–3.38 Å
P ×8 at 0.2500 0.6208 0.3750; neighbours 8 Sr at 3.05–3.44 Å
P ×16 at 0.6484 0.7390 0.2874; neighbours 8 Sr at 2.97–3.72 Å
Volume 149.0 Å³ per formula unit, formation energy −6.06 eV per formula unit
Same arrangement of atoms: Ba3P2

### SrP3
Space group C2/m (No. 12), 32 atoms in the conventional cell
Cell: a = 11.367 Å, b = 7.366 Å, c = 8.520 Å, β = 103.32 °
Sr ×4 at 0.4577 0.5000 0.7594; neighbours 9 P at 3.03–3.45 Å, 6 Sr at 3.88–4.74 Å
Sr ×4 at 0.7919 0.5000 0.7258; neighbours 11 P at 3.04–3.53 Å, 4 Sr at 3.88–4.44 Å
P ×8 at 0.9012 0.2622 0.4780; neighbours 2 P at 2.18 Å, 4 Sr at 3.03–3.45 Å
P ×8 at 0.1499 0.2444 0.9868; neighbours 2 P at 2.20–2.24 Å, 4 Sr at 3.04–3.53 Å
P ×4 at 0.1743 0.5000 0.6623; neighbours 3 P at 2.18–2.22 Å, 2 Sr at 3.14–3.42 Å
P ×4 at 0.0816 0.5000 0.8654; neighbours 3 P at 2.20–2.22 Å, 2 Sr at 3.23–3.45 Å
Volume 86.8 Å³ per formula unit, formation energy −3.03 eV per formula unit

### SrZn2P2
Space group P-3m1 (No. 164), 5 atoms in the conventional cell
Cell: a = 4.086 Å, c = 7.064 Å
Sr ×1 at 0.0000 0.0000 0.0000; neighbours 6 P at 3.04 Å, 6 Zn at 3.53 Å, 6 Sr at 4.09 Å
Zn ×2 at 0.6667 0.3333 0.3712; neighbours 4 P at 2.46–2.52 Å, 3 Zn at 2.98 Å, 3 Sr at 3.53 Å
P ×2 at 0.6667 0.3333 0.7281; neighbours 4 Zn at 2.46–2.52 Å, 3 Sr at 3.04 Å
Volume 102.1 Å³ per formula unit, formation energy −4.12 eV per formula unit
Same arrangement of atoms: YbZn2P2, Mg2SmSb2, SrCd2P2

### Sr2ZnP2
Space group P-6m2 (No. 187), 5 atoms in the conventional cell
Cell: a = 4.204 Å, c = 8.254 Å
Sr ×2 at 0.0000 0.0000 0.2037; neighbours 6 P at 2.95–3.45 Å, 7 Sr at 3.36–4.20 Å, 3 Zn at 3.45 Å
Zn ×1 at 0.6667 0.3333 0.5000; neighbours 3 P at 2.43 Å, 6 Sr at 3.45 Å
P ×1 at 0.6667 0.3333 0.0000; neighbours 6 Sr at 2.95 Å
P ×1 at 0.3333 0.6667 0.5000; neighbours 3 Zn at 2.43 Å, 6 Sr at 3.45 Å
Volume 126.3 Å³ per formula unit, formation energy −4.57 eV per formula unit
Same arrangement of atoms: Sr2ZnAs2

### Ta2P
Space group Pnnm (No. 58), 36 atoms in the conventional cell
Cell: a = 11.542 Å, b = 14.402 Å, c = 3.394 Å
Ta ×4 at 0.4701 0.3905 0.0000; neighbours 3 P at 2.55–2.73 Å, 11 Ta at 2.90–3.39 Å
Ta ×4 at 0.8047 0.2054 0.0000; neighbours 5 P at 2.48–2.53 Å, 10 Ta at 2.90–3.39 Å
Ta ×4 at 0.8775 0.4226 0.0000; neighbours 4 P at 2.48–2.72 Å, 11 Ta at 2.85–3.60 Å
Ta ×4 at 0.9123 0.5794 0.5000; neighbours 3 P at 2.48–2.62 Å, 11 Ta at 2.85–3.39 Å
Ta ×4 at 0.4205 0.7555 0.5000; neighbours 5 P at 2.55–3.00 Å, 11 Ta at 2.92–3.46 Å
Ta ×4 at 0.3478 0.5223 0.5000; neighbours 4 P at 2.55–2.58 Å, 12 Ta at 2.91–3.57 Å
P ×4 at 0.8158 0.8482 0.5000; neighbours 7 Ta at 2.48–2.56 Å
P ×4 at 0.2554 0.9161 0.5000; neighbours 9 Ta at 2.48–3.00 Å
P ×4 at 0.0773 0.7047 0.5000; neighbours 8 Ta at 2.53–2.73 Å
Volume 47.0 Å³ per formula unit, formation energy −2.53 eV per formula unit

### TcP4
Space group Pbca (No. 61), 40 atoms in the conventional cell
Cell: a = 6.226 Å, b = 9.203 Å, c = 10.812 Å
Tc ×8 at 0.6214 0.1090 0.9245; neighbours 6 P at 2.33–2.53 Å, 1 Tc at 3.00 Å
P ×8 at 0.9995 0.2080 0.9308; neighbours 2 P at 2.20–2.25 Å, 2 Tc at 2.42–2.53 Å
P ×8 at 0.0587 0.2817 0.7357; neighbours 3 P at 2.17–2.25 Å, 1 Tc at 2.38 Å
P ×8 at 0.1909 0.9464 0.7383; neighbours 3 P at 2.17–2.19 Å, 1 Tc at 2.35 Å
P ×8 at 0.7557 0.0435 0.5811; neighbours 2 P at 2.18–2.20 Å, 2 Tc at 2.33–2.36 Å
Volume 77.4 Å³ per formula unit, formation energy −2.38 eV per formula unit

### UPTe
Space group Cmmm (No. 65), 12 atoms in the conventional cell
Cell: a = 3.928 Å, b = 20.505 Å, c = 3.923 Å
U ×4 at 0.5000 0.0962 0.5000; neighbours 4 P at 2.78 Å, 4 Te at 3.12 Å, 5 U at 3.92–3.94 Å
Te ×4 at 0.5000 0.3339 0.0000; neighbours 4 U at 3.12 Å
P ×2 at 0.5000 0.0000 0.0000; neighbours 4 U at 2.78 Å
P ×2 at 0.0000 0.0000 0.5000; neighbours 4 U at 2.78 Å
Volume 79.0 Å³ per formula unit, formation energy −2.93 eV per formula unit